# Relaxed crystal structure (calculated, machine-learned potential, ±0.03 eV per atom)

NiDy3AlS7
Space group P6_3 (No. 173), 24 atoms in the conventional cell
Cell: a = 9.524 Å, c = 6.083 Å
Dy ×6 at 0.1520 0.3757 0.2306
Al ×2 at 0.3333 0.6667 0.6571
Ni ×2 at 0.0000 0.0000 0.0554
S ×6 at 0.0997 0.2345 0.8171
S ×6 at 0.4306 0.5202 0.5020
S ×2 at 0.3333 0.6667 0.0215
Volume 238.9 Å³ per formula unit, formation energy -22.51 eV per formula unit
Same arrangement of atoms: BeY3CrS7, NiDy3GaSe7